Crystal structures (computed, ±0.05 eV/atom)

### AgAl
Space group P-6m2 (No. 187), 2 atoms in the conventional cell
Cell: a = 2.927 Å, c = 4.384 Å
Al ×1 at 0.3333 0.6667 0.0000; neighbours 6 Ag at 2.77 Å, 6 Al at 2.93 Å
Ag ×1 at 0.0000 0.0000 0.5000; neighbours 6 Al at 2.77 Å, 6 Ag at 2.93 Å
Volume 32.5 Å³ per formula unit, formation energy −0.028 eV/atom

### Na6Zn4Nb2Si3S6O36
Space group P3c1 (No. 158), 114 atoms in the conventional cell
Cell: a = 8.762 Å, c = 21.826 Å
Na ×6 at 0.6607 0.0217 0.9106; neighbours 8 O at 2.18–3.03 Å
Na ×2 at 0.6667 0.3333 0.4966; neighbours 6 O at 2.51–2.58 Å
Na ×2 at 0.3333 0.6667 0.8262; neighbours 6 O at 2.34–2.77 Å
Na ×2 at 0.0000 0.0000 0.1578; neighbours 6 O at 2.37–2.47 Å
Nb ×2 at 0.3333 0.6667 0.9828; neighbours 6 O at 1.92–1.99 Å
Nb ×2 at 0.0000 0.0000 0.3147; neighbours 6 O at 1.87–2.13 Å
Zn ×2 at 0.6667 0.3333 0.3500; neighbours 6 O at 2.01–2.11 Å
Zn ×2 at 0.6667 0.3333 0.6479; neighbours 6 O at 2.07–2.13 Å
Zn ×2 at 0.3333 0.6667 0.6871; neighbours 6 O at 2.02–2.15 Å
Zn ×2 at 0.0000 0.0000 0.0103; neighbours 6 O at 1.94–2.34 Å
Si ×6 at 0.2937 0.0041 0.9194; neighbours 4 O at 1.57–1.70 Å
S ×6 at 0.9644 0.3269 0.2486; neighbours 4 O at 1.45–1.51 Å
S ×6 at 0.6258 0.6617 0.5890; neighbours 4 O at 1.45–1.54 Å
O ×6 at 0.8746 0.3208 0.3057; neighbours 1 S at 1.46 Å, 1 Zn at 2.11 Å, 1 Na at 2.44 Å
O ×6 at 0.4569 0.3232 0.6948; neighbours 1 S at 1.45 Å, 1 Zn at 2.07 Å
O ×6 at 0.5307 0.6541 0.6443; neighbours 1 S at 1.45 Å, 1 Zn at 2.02 Å
O ×6 at 0.1327 0.6362 0.0347; neighbours 1 S at 1.54 Å, 1 Nb at 1.99 Å, 1 Na at 3.03 Å
O ×6 at 0.2256 0.0806 0.9707; neighbours 1 Si at 1.57 Å, 1 Zn at 1.94 Å, 1 Na at 2.36 Å
O ×6 at 0.7978 0.9566 0.3577; neighbours 1 Si at 1.70 Å, 1 Nb at 1.87 Å, 1 Na at 2.68 Å
O ×6 at 0.6469 0.1393 0.4046; neighbours 1 Si at 1.57 Å, 1 Zn at 2.01 Å, 3 Na at 2.18–2.58 Å
O ×6 at 0.6580 0.5139 0.5845; neighbours 1 S at 1.46 Å, 1 Zn at 2.13 Å, 1 Na at 2.51 Å
O ×6 at 0.3376 0.4807 0.7503; neighbours 1 S at 1.47 Å, 1 Zn at 2.15 Å, 1 Na at 2.34 Å
O ×6 at 0.2768 0.8089 0.9311; neighbours 1 Si at 1.66 Å, 1 Nb at 1.92 Å, 3 Na at 2.32–2.95 Å
O ×6 at 0.0473 0.8316 0.0830; neighbours 1 S at 1.45 Å, 1 Zn at 2.34 Å, 1 Na at 2.37 Å
O ×6 at 0.9807 0.1635 0.2466; neighbours 1 S at 1.51 Å, 1 Nb at 2.13 Å, 1 Na at 2.47 Å
Volume 725.6 Å³ per formula unit, formation energy −2.122 eV/atom

### MgTi2Si2O8
Space group P1 (No. 1), 13 atoms in the conventional cell
Cell: a = 4.861 Å, b = 5.423 Å, c = 6.186 Å, α = 91.64 °, β = 97.27 °, γ = 109.29 °
Mg ×1 at 0.4928 0.9931 0.5084; neighbours 6 O at 1.95–2.31 Å
Ti ×1 at 0.7552 0.5724 0.2051; neighbours 5 O at 1.92–2.08 Å
Ti ×1 at 0.2415 0.4119 0.7942; neighbours 5 O at 1.95–2.11 Å
Si ×1 at 0.1163 0.1971 0.2795; neighbours 4 O at 1.61–1.64 Å
Si ×1 at 0.8870 0.8026 0.7189; neighbours 4 O at 1.63 Å
O ×1 at 0.8075 0.2516 0.2927; neighbours 1 Si at 1.63 Å, 1 Ti at 1.92 Å, 1 Mg at 2.30 Å
O ×1 at 0.6996 0.6043 0.8820; neighbours 1 Si at 1.63 Å, 2 Ti at 2.00–2.11 Å
O ×1 at 0.8823 0.0976 0.7754; neighbours 1 Si at 1.64 Å, 1 Ti at 1.98 Å, 1 Mg at 2.25 Å
O ×1 at 0.3107 0.2671 0.5230; neighbours 1 Si at 1.64 Å, 1 Ti at 1.95 Å, 1 Mg at 1.97 Å
O ×1 at 0.2004 0.7569 0.7073; neighbours 1 Si at 1.63 Å, 1 Ti at 2.03 Å, 1 Mg at 2.12 Å
O ×1 at 0.3012 0.4025 0.1168; neighbours 1 Si at 1.64 Å, 2 Ti at 1.98–2.08 Å
O ×1 at 0.1120 0.9041 0.2209; neighbours 1 Si at 1.61 Å, 1 Ti at 2.03 Å, 1 Mg at 2.31 Å
O ×1 at 0.6934 0.7388 0.4759; neighbours 1 Si at 1.63 Å, 1 Mg at 1.95 Å, 1 Ti at 1.98 Å
Volume 152.2 Å³ per formula unit, formation energy −3.045 eV/atom